ZnASi2O6 in C2/c (No. 15): A = Ti, V, Mn, Fe, Co, Ni and Cu (computed, ±3 kJ/mol per atom)

compound: ZnTiSi2O6, ZnVSi2O6, ZnMnSi2O6, ZnFeSi2O6, ZnCoSi2O6, ZnNiSi2O6, ZnCuSi2O6
a (Å): 9.728, 9.681, 9.754, 9.720, 9.681, 9.609, 9.771
b (Å): 9.348, 9.144, 9.329, 9.269, 9.094, 8.964, 9.233
c (Å): 5.331, 5.299, 5.338, 5.280, 5.283, 5.247, 5.221
β (°): 110.2, 109.9, 110.7, 111.0, 110.7, 110.2, 112.0
volume per formula unit (Å³): 113.7, 110.3, 113.6, 111.1, 108.7, 106.1, 109.2
A–O distance (Å): 2.14, 2.11, 2.12, 2.03, 2.04, 2.02, 1.91
energy of formation (kJ/mol): -2644, -2616, -2623, -2483, -2450, -2446, -2335


Cd2XC6N6 in P-31m (No. 162): X = Fe, Ru and Os (±0.05 eV/atom)

compound   a (Å)  c (Å)  volume per formula unit (Å³)  X–C distance (Å)  formation energy (eV/atom)
Cd2FeC6N6  6.267  6.368  216.6                         1.88              0.195
Cd2RuC6N6  6.311  6.639  229.0                         2.01              0.177
Cd2OsC6N6  6.311  6.637  229.0                         2.01              0.171


AAl2O4 in Fd-3m (No. 227): A = Zn, Cd and Hg (±3 kJ/mol per atom)

compound	a (Å)	volume per formula unit (Å³)	energy of formation (kJ/mol)
ZnAl2O4	8.056	65.4	-2084
CdAl2O4	8.338	72.5	-1925
HgAl2O4	8.412	74.4	-1714